Crystal structure (calculated, from a machine-learned potential, ±3 kJ/mol per atom)

### CaCdN4O12
Space group P3_221 (No. 154), 54 atoms in the conventional cell
Cell: a = 7.132 Å, c = 18.373 Å
Ca ×3 at 0.0000 0.5031 0.8333; neighbours 8 O at 2.39–2.73 Å
Cd ×3 at 0.9894 0.9894 0.0000; neighbours 8 O at 2.33–2.54 Å
N ×6 at 0.2545 0.9212 0.9033; neighbours 2 O at 1.22–1.29 Å
N ×6 at 0.7565 0.0673 0.8882; neighbours 3 O at 1.23–1.29 Å
O ×6 at 0.3176 0.0955 0.9337; neighbours 1 N at 1.22 Å, 1 Cd at 2.40 Å
O ×6 at 0.0566 0.7787 0.9193; neighbours 1 N at 1.29 Å, 1 Cd at 2.33 Å, 1 Ca at 2.39 Å
O ×6 at 0.6751 0.8822 0.9133; neighbours 1 N at 1.24 Å, 1 Cd at 2.54 Å
O ×6 at 0.9330 0.2172 0.9177; neighbours 1 N at 1.29 Å, 1 Cd at 2.40 Å, 1 Ca at 2.41 Å
O ×6 at 0.3363 0.8041 0.7520; neighbours 1 Ca at 2.73 Å
O ×6 at 0.3179 0.4362 0.8304; neighbours 1 N at 1.23 Å, 1 Ca at 2.54 Å
Volume 269.8 Å³ per formula unit, formation energy -689 kJ/mol